## Relaxed crystal structures (calculated, machine-learned potential, ±0.03 eV/atom)

### PdPbF4
Space group I4/mcm (No. 140), 24 atoms in the conventional cell
Cell: a = 5.838 Å, c = 10.775 Å
Pd ×4 at 0.0000 0.5000 0.0000; neighbours 4 F at 1.98 Å
Pb ×4 at 0.0000 0.0000 0.2500; neighbours 8 F at 2.53 Å
F ×16 at 0.3305 0.8305 0.1294; neighbours 1 Pd at 1.98 Å, 2 Pb at 2.53 Å
Volume 91.8 Å³ per formula unit, formation energy -1.840 eV/atom
Same arrangement of atoms: NaAgF4, MgCuF4, AgAuF4, LiCuF4

### PbPtF6
Space group R-3m (No. 166), 24 atoms in the conventional cell
Cell: a = 7.231 Å, c = 7.058 Å
Pt ×3 at 0.6667 0.3333 0.3333; neighbours 6 F at 1.93 Å
Pb ×3 at 0.0000 0.0000 0.5000; neighbours 12 F at 2.68–2.75 Å
F ×18 at 0.2141 0.4283 0.4939; neighbours 1 Pt at 1.93 Å, 2 Pb at 2.68–2.75 Å
Volume 106.5 Å³ per formula unit, formation energy -1.789 eV/atom
Same arrangement of atoms: KRuF6, BaGeF6, BaNiF6, PrAlH6

### RbPbF3
Space group Pm-3m (No. 221), 5 atoms in the conventional cell
Cell: a = 4.764 Å
Rb ×1 at 0.0000 0.0000 0.0000; neighbours 12 F at 3.37 Å
Pb ×1 at 0.5000 0.5000 0.5000; neighbours 6 F at 2.38 Å
F ×3 at 0.0000 0.5000 0.5000; neighbours 2 Pb at 2.38 Å, 4 Rb at 3.37 Å
Volume 108.1 Å³ per formula unit, formation energy -2.493 eV/atom
Same arrangement of atoms: RbPdBr3, RbDyO3, LaScO3, EuGeO3

### RbPbF3
Space group Pnma (No. 62), 20 atoms in the conventional cell
Cell: a = 18.638 Å, b = 4.613 Å, c = 4.611 Å
Rb ×4 at 0.8242 0.2500 0.7463; neighbours 9 F at 2.72–3.28 Å
Pb ×4 at 0.4389 0.7500 0.2507; neighbours 5 F at 2.19–2.37 Å
F ×4 at 0.6784 0.2500 0.7519; neighbours 1 Pb at 2.19 Å, 5 Rb at 2.72–3.28 Å
F ×4 at 0.5883 0.2500 0.2509; neighbours 2 Pb at 2.35 Å, 2 Rb at 2.82 Å
F ×4 at 0.5882 0.7500 0.7465; neighbours 2 Pb at 2.36 Å, 2 Rb at 2.82 Å
Volume 99.1 Å³ per formula unit, formation energy -2.566 eV/atom

### Pb2RhF7
Space group P2_1/c (No. 14), 40 atoms in the conventional cell
Cell: a = 5.541 Å, b = 11.866 Å, c = 8.682 Å, β = 90.90 °
Rh ×4 at 0.8054 0.6318 0.1803; neighbours 6 F at 1.95–2.00 Å
Pb ×4 at 0.7335 0.9458 0.1534; neighbours 7 F at 2.37–2.71 Å
Pb ×4 at 0.2851 0.7918 0.4472; neighbours 8 F at 2.33–2.76 Å
F ×4 at 0.5074 0.7785 0.7177; neighbours 1 Rh at 2.00 Å, 2 Pb at 2.50–2.64 Å
F ×4 at 0.0091 0.7686 0.1823; neighbours 1 Rh at 1.98 Å, 3 Pb at 2.61–2.76 Å
F ×4 at 0.2862 0.3360 0.0351; neighbours 1 Rh at 1.97 Å, 1 Pb at 2.44 Å
F ×4 at 0.6044 0.3953 0.5096; neighbours 3 Pb at 2.33–2.41 Å
F ×4 at 0.6179 0.4905 0.1820; neighbours 1 Rh at 1.97 Å, 2 Pb at 2.49–2.67 Å
F ×4 at 0.8988 0.4464 0.8742; neighbours 1 Rh at 1.95 Å, 2 Pb at 2.47–2.62 Å
F ×4 at 0.0869 0.4003 0.6062; neighbours 1 Rh at 1.98 Å, 2 Pb at 2.54–2.71 Å
Volume 142.7 Å³ per formula unit, formation energy -2.098 eV/atom

### PbSbF7
Space group P-1 (No. 2), 18 atoms in the conventional cell
Cell: a = 4.710 Å, b = 7.361 Å, c = 7.631 Å, α = 106.30 °, β = 102.36 °, γ = 90.37 °
Sb ×2 at 0.3540 0.1845 0.2834; neighbours 6 F at 1.87–1.89 Å
Pb ×2 at 0.8405 0.6454 0.1993; neighbours 7 F at 2.25–2.89 Å
F ×2 at 0.7235 0.4350 0.9121; neighbours 3 Pb at 2.25–2.62 Å
F ×2 at 0.0551 0.0551 0.3372; neighbours 1 Sb at 1.87 Å
F ×2 at 0.4887 0.9509 0.1739; neighbours 1 Sb at 1.87 Å, 1 Pb at 2.83 Å
F ×2 at 0.5848 0.2013 0.5215; neighbours 1 Sb at 1.88 Å
F ×2 at 0.6502 0.3169 0.2285; neighbours 1 Sb at 1.88 Å, 1 Pb at 2.66 Å
F ×2 at 0.2065 0.4162 0.3929; neighbours 1 Sb at 1.88 Å, 1 Pb at 2.89 Å
F ×2 at 0.1204 0.1859 0.0491; neighbours 1 Sb at 1.89 Å, 1 Pb at 2.58 Å
Volume 123.7 Å³ per formula unit, formation energy -2.454 eV/atom

### PbSnF4
Space group Aem2 (No. 39), 24 atoms in the conventional cell
Cell: a = 10.649 Å, b = 6.023 Å, c = 6.109 Å
Sn ×4 at 0.3755 0.2500 0.2451; neighbours 5 F at 2.09–2.33 Å
Pb ×4 at 0.8722 0.7500 0.8246; neighbours 7 F at 2.33–2.79 Å
F ×4 at 0.1802 0.2500 0.2148; neighbours 1 Sn at 2.09 Å, 1 Pb at 2.45 Å
F ×4 at 0.0000 0.5000 0.0107; neighbours 4 Pb at 2.33–2.79 Å
F ×8 at 0.3136 0.4988 0.4768; neighbours 2 Sn at 2.16–2.33 Å, 1 Pb at 2.66 Å
Volume 98.0 Å³ per formula unit, formation energy -2.351 eV/atom

### Sr5Pb3F
Space group I4/mcm (No. 140), 36 atoms in the conventional cell
Cell: a = 8.587 Å, c = 15.807 Å
Sr ×4 at 0.5000 0.5000 0.5000; neighbours 6 Pb at 3.38–3.95 Å, 8 Sr at 4.02 Å
Sr ×16 at 0.1601 0.6601 0.3484; neighbours 1 F at 2.49 Å, 5 Pb at 3.45–3.58 Å, 4 Sr at 3.80–4.02 Å
Pb ×4 at 0.5000 0.5000 0.2500; neighbours 10 Sr at 3.58–3.95 Å
Pb ×8 at 0.3727 0.8727 0.5000; neighbours 1 Pb at 3.09 Å, 8 Sr at 3.38–3.52 Å
F ×4 at 0.0000 0.5000 0.2500; neighbours 4 Sr at 2.49 Å
Volume 291.4 Å³ per formula unit, formation energy -1.290 eV/atom
Same arrangement of atoms: Ca5Sn3H